Crystal structures of Ag2Cr3NbS8 (computed, ±9 kJ/mol)

1) Cm, 272.2 Å³ per formula unit, energy above the lowest 6.4 kJ/mol; a = 26.575 Å, b = 6.891 Å, c = 5.953 Å, β = 93.0 °
   Nb: 6 S at 2.35–2.60 Å
   Cr: 6 S at 2.36–2.46 Å
   Ag: 4 to 6 S at 2.39–3.05 Å
   S: 2 to 3 Cr at 2.36–2.46 Å, 0 to 2 Ag at 2.39–3.05 Å, 0 to 1 Nb at 2.35–2.60 Å

2) Pm, 263.1 Å³ per formula unit, energy above the lowest 10.1 kJ/mol; a = 5.965 Å, b = 6.888 Å, c = 6.404 Å, β = 90.3 °
   Nb: 6 S at 2.37–2.54 Å
   Cr: 6 S at 2.37–2.46 Å
   Ag: 6 S at 2.61–2.80 Å
   S: 2 to 3 Cr at 2.37–2.46 Å, 0 to 1 Nb at 2.37–2.54 Å, 1 to 2 Ag at 2.61–2.80 Å

3) P1, 251.9 Å³ per formula unit, energy above the lowest 197.8 kJ/mol; a = 6.244 Å, b = 6.996 Å, c = 12.090 Å, α = 76.2 °, β = 79.4 °, γ = 89.7 °
   Nb: 6 S at 2.24–2.98 Å
   Cr: 6 S at 2.28–2.63 Å
   Ag: 4 to 7 S at 2.40–3.25 Å
   S: 1 to 4 Cr at 2.28–2.63 Å, 0 to 3 Ag at 2.40–3.25 Å, 0 to 2 Nb at 2.24–2.98 Å

4) P1, 290.5 Å³ per formula unit, energy above the lowest 374.9 kJ/mol; a = 6.429 Å, b = 7.557 Å, c = 12.168 Å, α = 80.9 °, β = 84.4 °, γ = 89.8 °
   Nb: 4 to 6 S at 2.25–2.67 Å
   Cr: 4 to 6 S at 2.20–2.50 Å
   Ag: 4 to 6 S at 2.41–2.74 Å
   S: 0 to 1 Nb at 2.25–2.67 Å, 1 to 3 Cr at 2.20–2.50 Å, 0 to 2 Ag at 2.41–2.74 Å

5) Pmn2_1, 248.3 Å³ per formula unit, energy above the lowest 75.3 kJ/mol; a = 3.445 Å, b = 11.181 Å, c = 12.893 Å
   Nb: 6 S at 2.42–2.50 Å
   Cr: 6 S at 2.35–2.49 Å
   Ag: 5 to 8 S at 2.42–3.17 Å
   S: 1 to 3 Cr at 2.35–2.49 Å, 1 to 3 Ag at 2.42–3.17 Å, 0 to 2 Nb at 2.42–2.50 Å

6) P1, 265.1 Å³ per formula unit, energy above the lowest 3.5 kJ/mol; a = 7.141 Å, b = 7.185 Å, c = 7.196 Å, α = 60.5 °, β = 60.7 °, γ = 60.8 °
   Nb: 6 S at 2.35–2.62 Å
   Cr: 6 S at 2.38–2.47 Å
   Ag: 4 S at 2.41–2.49 Å
   S: 2 to 3 Cr at 2.38–2.47 Å, 1 Ag at 2.41–2.49 Å, 0 to 1 Nb at 2.35–2.62 Å

7) P-1, 255.1 Å³ per formula unit, energy above the lowest 157.4 kJ/mol; a = 6.698 Å, b = 7.080 Å, c = 10.848 Å, α = 84.0 °, β = 90.0 °, γ = 85.7 °
   Nb: 5 S at 2.22–2.56 Å
   Cr: 6 S at 2.33–2.65 Å
   Ag: 4 to 5 S at 2.44–3.22 Å
   S: 1 to 4 Cr at 2.33–2.65 Å, 1 to 2 Ag at 2.44–3.22 Å, 0 to 1 Nb at 2.22–2.56 Å

8) P1, 276.4 Å³ per formula unit, energy above the lowest 0.0 kJ/mol; a = 5.971 Å, b = 6.872 Å, c = 13.868 Å, α = 76.3 °, β = 89.3 °, γ = 90.0 °
   Nb: 6 S at 2.32–2.62 Å
   Cr: 6 S at 2.35–2.46 Å
   Ag: 4 S at 2.38–2.83 Å
   S: 2 to 3 Cr at 2.35–2.46 Å, 0 to 2 Ag at 2.38–2.83 Å, 0 to 1 Nb at 2.32–2.62 Å

* * *

Crystal structures of Ag2CuO2 (±7 meV/atom)

a) Immm, 63.7 Å³ per formula unit, relative energy 0 meV/atom; a = 2.908 Å, b = 4.401 Å, c = 9.950 Å
   Cu (0.500, 0.500, 0.000): 4 O at 1.95 Å
   Ag (0.000, 0.000, 0.151): 4 O at 2.21–2.61 Å
   O (0.500, 0.000, 0.369): 2 Cu at 1.95 Å, 4 Ag at 2.21–2.61 Å

b) I4/mmm, 66.1 Å³ per formula unit, relative energy 219 meV/atom; a = 3.972 Å, c = 8.385 Å
   Cu (0.500, 0.500, 0.500): 4 O at 1.99 Å
   Ag (0.000, 0.500, 0.250): 2 O at 2.10 Å
   O (0.500, 0.000, 0.500): 2 Cu at 1.99 Å, 2 Ag at 2.10 Å

* * *

Crystal structures of Ag2HgI4 (±1.1 kcal/mol)

A) I-4, 248.5 Å³ per formula unit, relative energy 0.0 kcal/mol; a = 6.279 Å, c = 12.605 Å
   Ag: 4 I at 2.81 Å
   Hg: 4 I at 2.79 Å
   I: 1 Hg at 2.79 Å, 2 Ag at 2.81 Å
B) P-42m, 250.7 Å³ per formula unit, relative energy 0.7 kcal/mol; a = 6.340 Å, c = 6.235 Å
   Ag: 4 I at 2.81 Å
   Hg: 4 I at 2.80 Å
   I: 1 Hg at 2.80 Å, 2 Ag at 2.81 Å
C) P1, 255.8 Å³ per formula unit, relative energy 18.6 kcal/mol; a = 4.524 Å, b = 4.552 Å, c = 42.116 Å, α = 89.3 °, β = 89.7 °, γ = 62.2 °
   Ag: 4 I at 2.75–3.17 Å
   Hg: 2 to 6 I at 2.62–3.69 Å
   I: 0 to 1 I at 2.70 Å, 0 to 5 Ag at 2.75–3.17 Å, 0 to 4 Hg at 2.62–3.69 Å

* * *

Crystal structures of Ag2IO6 (±7 meV/atom)

1) P-1, 119.2 Å³ per formula unit, energy above the lowest 0 meV/atom; a = 5.123 Å, b = 5.209 Å, c = 5.448 Å, α = 109.2 °, β = 107.1 °, γ = 106.3 °
   Ag: 6 O at 2.06–2.71 Å
   I: 6 O at 1.87–1.93 Å
   O: 1 I at 1.87–1.93 Å, 2 Ag at 2.06–2.71 Å
2) P1, 145.6 Å³ per formula unit, energy above the lowest 54 meV/atom; a = 3.973 Å, b = 5.911 Å, c = 6.446 Å, α = 95.1 °, β = 104.4 °, γ = 93.0 °
   Ag: 4 O at 2.02–2.11 Å
   I: 2 O at 1.90 Å
   O: 0 to 1 O at 1.21 Å, 0 to 3 Ag at 2.02–2.11 Å, 0 to 1 I at 1.90 Å